# Relaxed crystal structures (computed, from a machine-learned potential, ±0.03 eV/atom)

### Li4Cu2CrFe3P6O24
Space group P1 (No. 1), 40 atoms in the conventional cell
Cell: a = 8.475 Å, b = 8.509 Å, c = 8.510 Å, α = 60.41 °, β = 60.35 °, γ = 89.64 °
Li ×1 at 0.7220 0.8619 0.5188; neighbours 5 O at 2.00–2.34 Å
Li ×1 at 0.2670 0.1093 0.4901; neighbours 5 O at 2.02–2.26 Å
Li ×1 at 0.0983 0.7896 0.1216; neighbours 4 O at 1.99–2.39 Å
Li ×1 at 0.4398 0.4388 0.8649; neighbours 4 O at 1.94–2.19 Å
Cr ×1 at 0.4381 0.1286 0.7069; neighbours 6 O at 1.93–2.02 Å
Fe ×1 at 0.5645 0.8525 0.2834; neighbours 6 O at 1.94–2.10 Å
Fe ×1 at 0.9272 0.6293 0.7110; neighbours 6 O at 1.93–2.06 Å
Fe ×1 at 0.0664 0.3475 0.2881; neighbours 6 O at 1.89–2.10 Å
Cu ×1 at 0.9895 0.1468 0.9580; neighbours 2 O at 1.89 Å
Cu ×1 at 0.5273 0.5672 0.0861; neighbours 3 O at 1.93–2.30 Å
P ×1 at 0.7278 0.2544 0.2170; neighbours 4 O at 1.51–1.57 Å
P ×1 at 0.7649 0.9695 0.7726; neighbours 4 O at 1.51–1.55 Å
P ×1 at 0.7530 0.5423 0.4864; neighbours 4 O at 1.53–1.55 Å
P ×1 at 0.2433 0.4414 0.5131; neighbours 4 O at 1.50–1.57 Å
P ×1 at 0.2356 0.0172 0.2200; neighbours 4 O at 1.53 Å
P ×1 at 0.2668 0.7333 0.7825; neighbours 4 O at 1.51–1.55 Å
O ×1 at 0.1081 0.6792 0.7677; neighbours 1 P at 1.51 Å, 1 Fe at 1.93 Å
O ×1 at 0.0524 0.4668 0.6282; neighbours 1 P at 1.50 Å, 1 Fe at 1.93 Å
O ×1 at 0.7512 0.0703 0.2192; neighbours 1 P at 1.57 Å, 1 Cu at 1.89 Å, 1 Fe at 2.10 Å, 1 Li at 2.15 Å
O ×1 at 0.0370 0.8690 0.4089; neighbours 1 P at 1.53 Å, 1 Fe at 2.03 Å, 1 Li at 2.34 Å
O ×1 at 0.5289 0.2060 0.4130; neighbours 1 P at 1.53 Å, 1 Cr at 1.94 Å, 1 Li at 2.02 Å
O ×1 at 0.7387 0.4021 0.0125; neighbours 1 P at 1.52 Å, 1 Fe at 1.99 Å, 1 Cu at 2.30 Å
O ×1 at 0.6959 0.9805 0.9675; neighbours 1 P at 1.51 Å, 1 Fe at 1.95 Å
O ×1 at 0.7676 0.7649 0.8370; neighbours 1 P at 1.55 Å, 1 Cu at 1.93 Å, 1 Fe at 2.02 Å
O ×1 at 0.4120 0.6124 0.3864; neighbours 1 P at 1.51 Å, 1 Fe at 1.94 Å
O ×1 at 0.7272 0.5832 0.6549; neighbours 1 P at 1.55 Å, 2 Li at 2.05–2.07 Å, 1 Fe at 2.06 Å
O ×1 at 0.2402 0.2574 0.6981; neighbours 1 P at 1.57 Å, 1 Cu at 1.90 Å, 1 Cr at 2.01 Å
O ×1 at 0.3705 0.9871 0.2960; neighbours 1 P at 1.53 Å, 1 Fe at 1.99 Å, 1 Li at 2.20 Å
O ×1 at 0.6315 0.0043 0.6934; neighbours 1 P at 1.54 Å, 1 Cr at 1.93 Å, 1 Li at 2.21 Å
O ×1 at 0.7600 0.7230 0.3011; neighbours 1 P at 1.54 Å, 1 Fe at 2.01 Å, 1 Li at 2.39 Å
O ×1 at 0.2689 0.3999 0.3441; neighbours 1 P at 1.56 Å, 1 Cu at 1.96 Å, 1 Fe at 2.10 Å, 1 Li at 2.15 Å
O ×1 at 0.5814 0.3663 0.6249; neighbours 1 P at 1.53 Å, 1 Cr at 1.96 Å, 1 Li at 2.19 Å
O ×1 at 0.2289 0.2210 0.1458; neighbours 1 P at 1.54 Å, 1 Li at 1.94 Å, 1 Fe at 2.03 Å
O ×1 at 0.3005 0.9960 0.0298; neighbours 1 P at 1.54 Å, 1 Cr at 1.99 Å, 1 Li at 2.00 Å
O ×1 at 0.2560 0.5756 0.9858; neighbours 1 P at 1.53 Å, 1 Fe at 2.00 Å, 1 Li at 2.10 Å
O ×1 at 0.4636 0.7733 0.5897; neighbours 1 P at 1.53 Å, 1 Li at 2.00 Å, 1 Fe at 2.01 Å
O ×1 at 0.9667 0.1096 0.5811; neighbours 1 P at 1.53 Å, 1 Fe at 2.00 Å, 1 Li at 2.26 Å
O ×1 at 0.2499 0.9094 0.7943; neighbours 1 P at 1.55 Å, 1 Cr at 2.02 Å, 2 Li at 2.03–2.21 Å
O ×1 at 0.9479 0.5179 0.3697; neighbours 1 P at 1.53 Å, 1 Fe at 1.97 Å, 1 Li at 1.99 Å
O ×1 at 0.8834 0.3181 0.2305; neighbours 1 P at 1.51 Å, 1 Fe at 1.89 Å
Volume 440.1 Å³ per formula unit, formation energy −2.274 eV/atom

### CuNiCr8Fe2S16
Space group R3m (No. 160), 84 atoms in the conventional cell
Cell: a = 6.993 Å, c = 34.238 Å
Cr ×3 at 0.6667 0.3333 0.5848; neighbours 6 S at 2.37–2.42 Å
Cr ×3 at 0.3333 0.6667 0.4170; neighbours 6 S at 2.39 Å
Cr ×9 at 0.0045 0.5022 0.4998; neighbours 6 S at 2.37–2.41 Å
Cr ×9 at 0.3391 0.1696 0.6663; neighbours 6 S at 2.37–2.41 Å
Fe ×3 at 0.0000 0.0000 0.5626; neighbours 4 S at 2.29 Å
Fe ×3 at 0.6667 0.3333 0.3957; neighbours 4 S at 2.29 Å
Cu ×3 at 0.3333 0.6667 0.6041; neighbours 4 S at 2.28 Å
Ni ×3 at 0.0000 0.0000 0.4377; neighbours 4 S at 2.26 Å
S ×3 at 0.3333 0.6667 0.5374; neighbours 1 Cu at 2.28 Å, 3 Cr at 2.37 Å
S ×3 at 0.0000 0.0000 0.3717; neighbours 1 Ni at 2.26 Å, 3 Cr at 2.39 Å
S ×9 at 0.9786 0.4893 0.6265; neighbours 1 Cu at 2.28 Å, 3 Cr at 2.37 Å
S ×9 at 0.6466 0.8233 0.4593; neighbours 1 Ni at 2.26 Å, 3 Cr at 2.39 Å
S ×3 at 0.0000 0.0000 0.6294; neighbours 1 Fe at 2.29 Å, 3 Cr at 2.41 Å
S ×3 at 0.6667 0.3333 0.4626; neighbours 1 Fe at 2.29 Å, 3 Cr at 2.41 Å
S ×9 at 0.3564 0.1782 0.5402; neighbours 1 Fe at 2.29 Å, 3 Cr at 2.41–2.42 Å
S ×9 at 0.0229 0.5115 0.3735; neighbours 1 Fe at 2.29 Å, 3 Cr at 2.40 Å
Volume 483.3 Å³ per formula unit, formation energy −0.815 eV/atom

### CuCr2Fe3P6O24
Space group R3 (No. 146), 108 atoms in the conventional cell
Cell: a = 8.477 Å, c = 19.806 Å
Cr ×3 at 0.6667 0.3333 0.3330; neighbours 6 O at 2.02 Å
Cr ×3 at 0.6667 0.3333 0.8328; neighbours 6 O at 2.01 Å
Fe ×3 at 0.6667 0.3333 0.4784; neighbours 6 O at 1.89–2.07 Å
Fe ×3 at 0.6667 0.3333 0.6868; neighbours 6 O at 1.89–2.08 Å
Fe ×3 at 0.6667 0.3333 0.9795; neighbours 6 O at 1.88–2.08 Å
Cu ×3 at 0.6667 0.3333 0.1899; neighbours 6 O at 1.90–2.02 Å
P ×9 at 0.7036 0.7026 0.7512; neighbours 4 O at 1.50–1.56 Å
P ×9 at 0.0334 0.6673 0.9155; neighbours 4 O at 1.50–1.56 Å
O ×9 at 0.8619 0.5392 0.6449; neighbours 1 P at 1.51 Å, 1 Fe at 1.89 Å
O ×9 at 0.5117 0.6800 0.7376; neighbours 1 P at 1.56 Å, 1 Cr at 2.03 Å, 1 Fe at 2.07 Å
O ×9 at 0.7955 0.8025 0.8148; neighbours 1 P at 1.50 Å, 1 Cu at 1.90 Å
O ×9 at 0.6711 0.5062 0.7621; neighbours 1 P at 1.56 Å, 1 Cr at 2.01 Å, 1 Fe at 2.08 Å
O ×9 at 0.1385 0.6784 0.8530; neighbours 1 P at 1.50 Å, 1 Fe at 1.89 Å
O ×9 at 0.0096 0.8358 0.9282; neighbours 1 P at 1.56 Å, 1 Cr at 2.02 Å, 1 Cu at 2.02 Å
O ×9 at 0.8401 0.5015 0.9040; neighbours 1 P at 1.55 Å, 1 Cr at 2.02 Å, 1 Fe at 2.08 Å
O ×9 at 0.6493 0.5226 0.0218; neighbours 1 P at 1.50 Å, 1 Fe at 1.88 Å
Volume 410.8 Å³ per formula unit, formation energy -2.146 eV/atom

---

### CuCr4FeS8
Space group F-43m (No. 216), 56 atoms in the conventional cell
Cell: a = 9.885 Å
Cr ×16 at 0.1221 0.6221 0.1221; neighbours 6 S at 2.36–2.42 Å
Fe ×4 at 0.0000 0.5000 0.5000; neighbours 4 S at 2.28 Å
Cu ×4 at 0.2500 0.7500 0.7500; neighbours 4 S at 2.28 Å
S ×16 at 0.1331 0.6331 0.3669; neighbours 1 Fe at 2.28 Å, 3 Cr at 2.42 Å
S ×16 at 0.1170 0.6170 0.8830; neighbours 1 Cu at 2.28 Å, 3 Cr at 2.36 Å
Volume 241.5 Å³ per formula unit, formation energy -0.824 eV/atom

---

### CuCr8Fe3S16
Space group R3m (No. 160), 84 atoms in the conventional cell
Cell: a = 7.016 Å, c = 34.381 Å
Cr ×9 at 0.5019 0.0038 0.0635; neighbours 6 S at 2.37–2.42 Å
Cr ×9 at 0.8349 0.6698 0.2287; neighbours 6 S at 2.38–2.42 Å
Cr ×3 at 0.6667 0.3333 0.1442; neighbours 6 S at 2.37–2.42 Å
Cr ×3 at 0.0000 0.0000 0.3128; neighbours 6 S at 2.39 Å
Fe ×3 at 0.3333 0.6667 0.2919; neighbours 4 S at 2.31 Å
Fe ×3 at 0.6667 0.3333 0.3333; neighbours 4 S at 2.30 Å
Fe ×3 at 0.3333 0.6667 0.1667; neighbours 4 S at 2.29 Å
Cu ×3 at 0.0000 0.0000 0.1249; neighbours 4 S at 2.28 Å
S ×9 at 0.1785 0.3570 0.0226; neighbours 1 Fe at 2.30 Å, 3 Cr at 2.39–2.42 Å
S ×9 at 0.5119 0.0238 0.1887; neighbours 1 Fe at 2.30 Å, 3 Cr at 2.40–2.42 Å
S ×3 at 0.3333 0.6667 0.1000; neighbours 1 Fe at 2.29 Å, 3 Cr at 2.40 Å
S ×3 at 0.6667 0.3333 0.2662; neighbours 1 Fe at 2.31 Å, 3 Cr at 2.42 Å
S ×9 at 0.8227 0.6454 0.1028; neighbours 1 Cu at 2.28 Å, 3 Cr at 2.37 Å
S ×9 at 0.1541 0.3081 0.2693; neighbours 1 Fe at 2.31 Å, 3 Cr at 2.39 Å
S ×3 at 0.6667 0.3333 0.0257; neighbours 1 Fe at 2.31 Å, 3 Cr at 2.39 Å
S ×3 at 0.0000 0.0000 0.1914; neighbours 1 Cu at 2.29 Å, 3 Cr at 2.38 Å
Volume 488.5 Å³ per formula unit, formation energy -0.828 eV/atom

---

### CuCr4FeSe4S4
Space group F-43m (No. 216), 56 atoms in the conventional cell
Cell: a = 10.153 Å
Cr ×16 at 0.8671 0.1329 0.1329; neighbours 3 S at 2.38 Å, 3 Se at 2.54 Å
Fe ×4 at 0.7500 0.7500 0.2500; neighbours 4 Se at 2.35 Å
Cu ×4 at 0.0000 0.5000 0.0000; neighbours 4 S at 2.34 Å
Se ×16 at 0.1161 0.8839 0.8839; neighbours 1 Fe at 2.35 Å, 3 Cr at 2.54 Å
S ×16 at 0.1331 0.3669 0.8669; neighbours 1 Cu at 2.34 Å, 3 Cr at 2.38 Å
Volume 261.7 Å³ per formula unit, formation energy -0.716 eV/atom

---

### CuCr4FeSe8
Space group F-43m (No. 216), 56 atoms in the conventional cell
Cell: a = 10.397 Å
Cr ×16 at 0.3778 0.1222 0.1222; neighbours 6 Se at 2.49–2.55 Å
Fe ×4 at 0.0000 0.5000 0.5000; neighbours 4 Se at 2.40 Å
Cu ×4 at 0.7500 0.7500 0.7500; neighbours 4 Se at 2.39 Å
Se ×16 at 0.6172 0.8828 0.8828; neighbours 1 Cu at 2.39 Å, 3 Cr at 2.49 Å
Se ×16 at 0.1332 0.3668 0.3668; neighbours 1 Fe at 2.40 Å, 3 Cr at 2.55 Å
Volume 281.0 Å³ per formula unit, formation energy -0.637 eV/atom

---

### CuCr4GaS8
Space group F-43m (No. 216), 56 atoms in the conventional cell
Cell: a = 9.896 Å
Cr ×16 at 0.8707 0.1293 0.1293; neighbours 6 S at 2.35–2.44 Å
Ga ×4 at 0.2500 0.7500 0.7500; neighbours 4 S at 2.29 Å
Cu ×4 at 0.0000 0.5000 0.0000; neighbours 4 S at 2.28 Å
S ×16 at 0.1328 0.3672 0.8672; neighbours 1 Cu at 2.28 Å, 3 Cr at 2.35 Å
S ×16 at 0.1164 0.8836 0.8836; neighbours 1 Ga at 2.29 Å, 3 Cr at 2.44 Å
Volume 242.3 Å³ per formula unit, formation energy -0.926 eV/atom